Relaxed crystal structures (calculated, ±1.2 kcal/mol per atom)

KLiMg6
Space group Amm2 (No. 38), 16 atoms in the conventional cell
Cell: a = 5.284 Å, b = 6.403 Å, c = 12.401 Å
K ×2 at 0.0000 0.0000 0.1839; neighbours 2 Li at 3.22 Å, 10 Mg at 3.36–3.56 Å
Li ×2 at 0.0000 0.5000 0.1587; neighbours 2 K at 3.22 Å, 8 Mg at 3.26–3.31 Å
Mg ×4 at 0.0000 0.2550 0.4264; neighbours 8 Mg at 3.14–3.36 Å, 1 Li at 3.31 Å, 2 K at 3.42–3.56 Å
Mg ×4 at 0.5000 0.7432 0.0685; neighbours 7 Mg at 3.11–3.52 Å, 2 Li at 3.26 Å, 2 K at 3.43 Å
Mg ×2 at 0.5000 0.0000 0.3509; neighbours 8 Mg at 3.12–3.24 Å, 2 K at 3.36 Å
Mg ×2 at 0.5000 0.5000 0.3172; neighbours 10 Mg at 3.23–3.52 Å, 2 Li at 3.29 Å
Volume 209.8 Å³ per formula unit, formation energy 29 kcal/mol

ZnTa2O6
Space group Imm2 (No. 44), 18 atoms in the conventional cell
Cell: a = 5.604 Å, b = 7.460 Å, c = 5.142 Å
Ta ×4 at 0.5000 0.7568 0.7391; neighbours 6 O at 1.92–2.06 Å
Zn ×2 at 0.0000 0.0000 0.7089; neighbours 5 O at 1.96–2.10 Å
O ×8 at 0.7714 0.1837 0.5256; neighbours 2 Ta at 1.93–2.03 Å, 1 Zn at 2.10 Å
O ×2 at 0.0000 0.0000 0.0909; neighbours 1 Zn at 1.96 Å, 2 Ta at 2.06 Å
O ×2 at 0.5000 0.0000 0.8594; neighbours 2 Ta at 1.92 Å
Volume 107.5 Å³ per formula unit, formation energy -574 kcal/mol

Rb3Tb
Space group Fm-3m (No. 225), 16 atoms in the conventional cell
Cell: a = 10.060 Å
Rb ×8 at 0.2500 0.7500 0.2500; neighbours 10 Rb at 4.36–5.03 Å, 4 Tb at 4.36 Å
Rb ×4 at 0.0000 0.0000 0.0000; neighbours 8 Rb at 4.36 Å, 6 Tb at 5.03 Å
Tb ×4 at 0.5000 0.0000 0.0000; neighbours 14 Rb at 4.36–5.03 Å
Volume 254.5 Å³ per formula unit, formation energy 56 kcal/mol

Li2NiP2O7
Space group P-1 (No. 2), 24 atoms in the conventional cell
Cell: a = 5.086 Å, b = 6.777 Å, c = 7.714 Å, α = 71.09 °, β = 81.84 °, γ = 82.21 °
Li ×2 at 0.7476 0.2020 0.0473; neighbours 4 O at 1.88–2.12 Å
Li ×2 at 0.1896 0.7638 0.5544; neighbours 4 O at 1.93–2.01 Å
Ni ×2 at 0.2465 0.2439 0.7299; neighbours 5 O at 2.00–2.09 Å
P ×2 at 0.7739 0.9242 0.8115; neighbours 4 O at 1.51–1.62 Å
P ×2 at 0.3062 0.4409 0.2906; neighbours 4 O at 1.51–1.63 Å
O ×2 at 0.6379 0.7111 0.8394; neighbours 2 P at 1.62 Å, 1 Li at 2.12 Å
O ×2 at 0.5838 0.4870 0.3044; neighbours 1 P at 1.51 Å, 1 Li at 2.01 Å, 1 Ni at 2.05 Å
O ×2 at 0.1281 0.6274 0.1879; neighbours 1 P at 1.51 Å, 1 Li at 1.88 Å, 1 Ni at 2.09 Å
O ×2 at 0.8362 0.6844 0.5298; neighbours 1 P at 1.51 Å, 1 Li at 1.99 Å, 1 Ni at 2.00 Å
O ×2 at 0.0642 0.9042 0.7359; neighbours 1 P at 1.51 Å, 2 Li at 1.93 Å
O ×2 at 0.7492 0.9336 0.0057; neighbours 1 P at 1.51 Å, 1 Li at 1.95 Å, 1 Ni at 2.01 Å
O ×2 at 0.6124 0.0965 0.6785; neighbours 1 P at 1.51 Å, 1 Li at 1.94 Å, 1 Ni at 2.04 Å
Volume 123.9 Å³ per formula unit, formation energy -666 kcal/mol